Polymorphs of InSb (computed, ±7 meV/atom)

A) Pmmn, 53.4 Å³ per formula unit, energy above the lowest 166 meV/atom; a = 5.789 Å, b = 5.814 Å, c = 3.174 Å; origin choice 2
   In (0.750, 0.750, 0.509): 4 Sb at 3.01 Å, 2 In at 3.17 Å
   Sb (0.750, 0.250, 0.761): 4 In at 3.01 Å, 2 Sb at 3.17 Å

B) F-43m, 67.5 Å³ per formula unit, energy above the lowest 0 meV/atom; a = 6.463 Å
   In (0.500, 0.500, 0.000): 4 Sb at 2.80 Å
   Sb (0.750, 0.750, 0.250): 4 In at 2.80 Å

C) Cmcm, 54.3 Å³ per formula unit, energy above the lowest 142 meV/atom; a = 5.973 Å, b = 6.144 Å, c = 17.766 Å
   In (0.000, 0.437, 0.250): 6 Sb at 2.99–3.22 Å
   In (0.000, 0.082, 0.411): 5 Sb at 2.99–3.08 Å, 1 In at 3.33 Å
   Sb (0.000, 0.937, 0.250): 6 In at 2.99–3.07 Å
   Sb (0.000, 0.583, 0.424): 1 Sb at 2.88 Å, 5 In at 3.00–3.22 Å

D) P6_3mc, 67.5 Å³ per formula unit, energy above the lowest 7 meV/atom; a = 4.558 Å, c = 7.499 Å
   In (0.667, 0.333, 0.488): 4 Sb at 2.80 Å
   Sb (0.667, 0.333, 0.862): 4 In at 2.80 Å

Polymorphs of InSb3

1) Fm-3m, 103.8 Å³ per formula unit, energy above the lowest 0 meV/atom
   In: 8 Sb at 3.23 Å
   Sb: 4 Sb at 3.23 Å, 4 In at 3.23 Å
   Sb: 8 Sb at 3.23 Å
2) Pm-3m, 105.8 Å³ per formula unit, energy above the lowest 32 meV/atom
   In: 12 Sb at 3.34 Å
   Sb: 4 In at 3.34 Å